Solid-state reactions, energies at 0 K (calculated, machine-learned potential)

Ca3N2 + La2Te3 → 3 CaTe + 2 LaN   -84 ± 8 kcal/mol
6 LiBr + Sc2Se3 → 3 Li2Se + 2 ScBr3   80 ± 12 kcal/mol
3 Cs2O + 2 ScI3 → 6 CsI + Sc2O3   -476 ± 7 kcal/mol
2 GaBr3 + Gd2Se3 → Ga2Se3 + 2 GdBr3   -45 ± 9 kcal/mol
Li2Se + BaF2 → 2 LiF + BaSe   -16 ± 4 kcal/mol
BaBr2 + CdSe → BaSe + CdBr2   30 ± 3 kcal/mol